Reactions of Er2S3 with sulfides of the lanthanides (computed, machine-learned potential, ±0.2 eV)

La: reaction La2S3 + 3 Er2S3 → 2 LaEr3S6; reaction energy per formula unit formed -0.32 eV; change in volume 7.3 %. Ce: reaction Ce2S3 + 3 Er2S3 → 2 CeEr3S6; reaction energy per formula unit formed -0.26 eV; change in volume 7.5 %. Pr: reaction Pr2S3 + 3 Er2S3 → 2 PrEr3S6; reaction energy per formula unit formed -0.22 eV; change in volume 7.5 %. Nd: reaction Nd2S3 + 3 Er2S3 → 2 NdEr3S6; reaction energy per formula unit formed -0.20 eV; change in volume 7.5 %. Sm: reaction Sm2S3 + 3 Er2S3 → 2 SmEr3S6; reaction energy per formula unit formed -0.15 eV; change in volume 7.6 %.

---

Reactions of Lu2S3 with sulfides of the lanthanides (±20 kJ/mol)

| element | reaction | reaction energy per formula unit formed (kJ/mol) |
| --- | --- | --- |
| La | La2S3 + 3 Lu2S3 = 2 LaLu3S6 | -36 |
| Ce | Ce2S3 + 3 Lu2S3 = 2 CeLu3S6 | -34 |
| Pr | Pr2S3 + 3 Lu2S3 = 2 PrLu3S6 | -30 |
| Nd | Nd2S3 + 3 Lu2S3 = 2 NdLu3S6 | -29 |
| Gd | Gd2S3 + 3 Lu2S3 = 2 GdLu3S6 | -20 |